Relaxed crystal structure (computed, from a machine-learned potential, ±1.2 kcal/mol per atom)

HoPt3
Space group Pm-3m (No. 221), 4 atoms in the conventional cell
Cell: a = 4.055 Å
Ho ×1 at 0.0000 0.0000 0.0000
Pt ×3 at 0.0000 0.5000 0.5000
Volume 66.7 Å³ per formula unit, formation energy -94 kcal/mol
Same arrangement of atoms: AcY3, RbNp3, TaIr3, HfIr3